Crystal structures (computed, ±0.03 eV per atom)

CaAl2SiO6
Space group C2 (No. 5), 40 atoms in the conventional cell
Cell: a = 9.568 Å, b = 8.605 Å, c = 5.261 Å, β = 105.86 °
Ca ×2 at 0.5000 0.1885 0.0000; neighbours 8 O at 2.37–2.53 Å
Ca ×2 at 0.5000 0.8114 0.5000; neighbours 8 O at 2.37–2.52 Å
Al ×4 at 0.7147 0.9011 0.0375; neighbours 4 O at 1.71–1.77 Å
Al ×2 at 0.5000 0.5891 0.0000; neighbours 6 O at 1.83–2.01 Å
Al ×2 at 0.5000 0.4102 0.5000; neighbours 6 O at 1.88–2.02 Å
Si ×4 at 0.2908 0.0957 0.4670; neighbours 4 O at 1.61–1.64 Å
O ×4 at 0.9042 0.9176 0.1373; neighbours 3 Al at 1.75–1.98 Å, 1 Ca at 2.37 Å
O ×4 at 0.6290 0.7288 0.9288; neighbours 2 Al at 1.71–1.83 Å, 1 Ca at 2.37 Å
O ×4 at 0.6428 0.9855 0.2765; neighbours 1 Si at 1.63 Å, 1 Al at 1.75 Å, 2 Ca at 2.44–2.52 Å
O ×4 at 0.1132 0.0817 0.3824; neighbours 1 Si at 1.64 Å, 2 Al at 2.01–2.02 Å, 1 Ca at 2.41 Å
O ×4 at 0.3606 0.2646 0.5539; neighbours 1 Si at 1.61 Å, 1 Al at 1.91 Å, 1 Ca at 2.45 Å
O ×4 at 0.3544 0.0254 0.2365; neighbours 1 Si at 1.62 Å, 1 Al at 1.77 Å, 2 Ca at 2.49–2.53 Å
Volume 104.2 Å³ per formula unit, formation energy -34.49 eV per formula unit

CaAl4Si2O12
Space group C2/c (No. 15), 76 atoms in the conventional cell
Cell: a = 5.134 Å, b = 8.949 Å, c = 19.002 Å, β = 94.20 °
Ca ×4 at 0.5000 0.3997 0.7500; neighbours 6 O at 2.41–2.49 Å
Al ×8 at 0.7772 0.4025 0.5002; neighbours 6 O at 1.79–1.95 Å
Al ×8 at 0.9654 0.2367 0.6434; neighbours 4 O at 1.70–1.78 Å
Si ×8 at 0.4756 0.0653 0.6456; neighbours 4 O at 1.62–1.64 Å
O ×8 at 0.2976 0.2054 0.6695; neighbours 1 Si at 1.63 Å, 1 Al at 1.76 Å, 1 Ca at 2.49 Å
O ×8 at 0.4656 0.4589 0.5348; neighbours 1 O at 1.58 Å, 2 Al at 1.84 Å
O ×8 at 0.8730 0.2481 0.5561; neighbours 3 Al at 1.70–1.85 Å
O ×8 at 0.8717 0.4104 0.6795; neighbours 1 Si at 1.63 Å, 1 Al at 1.78 Å, 1 Ca at 2.41 Å
O ×8 at 0.7749 0.0942 0.6793; neighbours 1 Si at 1.64 Å, 1 Al at 1.77 Å, 1 Ca at 2.44 Å
O ×8 at 0.4715 0.0456 0.5607; neighbours 1 Si at 1.62 Å, 2 Al at 1.85–1.95 Å
Volume 217.7 Å³ per formula unit, formation energy -60.55 eV per formula unit

CaAl2Si3O13
Space group Cc (No. 9), 76 atoms in the conventional cell
Cell: a = 6.558 Å, b = 18.212 Å, c = 9.585 Å, β = 107.66 °
Ca ×4 at 0.8712 0.1010 0.4452; neighbours 7 O at 2.35–2.68 Å
Al ×4 at 0.0922 0.2776 0.4140; neighbours 4 O at 1.72–1.75 Å
Al ×4 at 0.6544 0.0320 0.0561; neighbours 4 O at 1.71–1.78 Å
Si ×4 at 0.7360 0.3754 0.4755; neighbours 4 O at 1.60–1.63 Å
Si ×4 at 0.2839 0.4128 0.2901; neighbours 4 O at 1.58–1.64 Å
Si ×4 at 0.9495 0.1644 0.1731; neighbours 4 O at 1.59–1.64 Å
O ×4 at 0.8007 0.2264 0.0767; neighbours 1 Si at 1.59 Å, 1 Al at 1.74 Å
O ×4 at 0.0477 0.1883 0.3435; neighbours 1 Si at 1.62 Å, 1 Al at 1.75 Å, 1 Ca at 2.35 Å
O ×4 at 0.8097 0.0920 0.1889; neighbours 1 Si at 1.64 Å, 1 Al at 1.75 Å, 1 Ca at 2.37 Å
O ×4 at 0.3894 0.0541 0.0130; neighbours 1 Si at 1.60 Å, 1 Al at 1.71 Å
O ×4 at 0.2168 0.4425 0.1222; neighbours 1 Si at 1.63 Å, 1 Al at 1.75 Å, 1 Ca at 2.36 Å
O ×4 at 0.2524 0.4760 0.4031; neighbours 1 Si at 1.64 Å, 1 Al at 1.78 Å, 1 Ca at 2.40 Å
O ×4 at 0.5392 0.3956 0.3290; neighbours 2 Si at 1.63 Å
O ×4 at 0.1530 0.3407 0.2988; neighbours 1 Si at 1.58 Å, 1 Al at 1.72 Å
O ×4 at 0.1394 0.1387 0.1099; neighbours 2 Si at 1.61 Å
O ×4 at 0.8542 0.3026 0.4467; neighbours 1 Si at 1.60 Å, 1 Al at 1.74 Å
O ×4 at 0.5683 0.1997 0.3980; neighbours 1 Ca at 2.61 Å
O ×4 at 0.7355 0.4416 0.1296; neighbours 1 Ca at 2.62 Å
O ×4 at 0.4771 0.2916 0.1456; neighbours 1 Ca at 2.68 Å
Volume 272.7 Å³ per formula unit, formation energy -45.41 eV per formula unit

CaAl2SiO6
Space group Cc (No. 9), 40 atoms in the conventional cell
Cell: a = 9.593 Å, b = 8.604 Å, c = 5.249 Å, β = 105.89 °
Ca ×4 at 0.9928 0.6867 0.2410; neighbours 8 O at 2.36–2.67 Å
Al ×4 at 0.7893 0.4021 0.2096; neighbours 4 O at 1.72–1.77 Å
Al ×4 at 0.9998 0.0891 0.2609; neighbours 6 O at 1.83–2.05 Å
Si ×4 at 0.2144 0.4038 0.2827; neighbours 4 O at 1.59–1.66 Å
O ×4 at 0.5984 0.4264 0.1235; neighbours 3 Al at 1.77–1.94 Å, 1 Ca at 2.45 Å
O ×4 at 0.8630 0.2220 0.3197; neighbours 2 Al at 1.73–1.83 Å, 1 Ca at 2.36 Å
O ×4 at 0.8661 0.4742 0.9732; neighbours 2 Al at 1.72–1.74 Å, 2 Ca at 2.39–2.42 Å
O ×4 at 0.3895 0.4103 0.3744; neighbours 1 Si at 1.62 Å, 2 Al at 2.02–2.05 Å, 1 Ca at 2.36 Å
O ×4 at 0.1325 0.2424 0.2029; neighbours 1 Si at 1.59 Å, 1 Al at 1.91 Å, 1 Ca at 2.50 Å
O ×4 at 0.1543 0.4887 0.5122; neighbours 2 Si at 1.64–1.66 Å, 2 Ca at 2.47–2.67 Å
Volume 104.2 Å³ per formula unit, formation energy -34.12 eV per formula unit

Ca3Al4SiO12
Space group P1 (No. 1), 20 atoms in the conventional cell
Cell: a = 5.479 Å, b = 5.540 Å, c = 9.959 Å, α = 103.66 °, β = 90.24 °, γ = 119.45 °
Ca ×1 at 0.6617 0.3557 0.5525; neighbours 7 O at 2.27–2.56 Å
Ca ×1 at 0.3286 0.6475 0.4532; neighbours 7 O at 2.26–2.63 Å
Ca ×1 at 0.0713 0.8766 0.9361; neighbours 5 O at 2.32–2.51 Å
Al ×1 at 0.9845 0.0028 0.5063; neighbours 6 O at 1.83–2.04 Å
Al ×1 at 0.6494 0.5509 0.2133; neighbours 4 O at 1.76 Å
Al ×1 at 0.7072 0.1183 0.7933; neighbours 4 O at 1.75–1.81 Å
Al ×1 at 0.3490 0.4644 0.7929; neighbours 4 O at 1.76–1.80 Å
Si ×1 at 0.2906 0.9028 0.2211; neighbours 4 O at 1.61–1.65 Å
O ×1 at 0.2844 0.0015 0.3864; neighbours 1 Si at 1.61 Å, 1 Al at 2.04 Å, 2 Ca at 2.30–2.33 Å
O ×1 at 0.7340 0.6371 0.3957; neighbours 2 Al at 1.76–1.84 Å, 2 Ca at 2.32–2.36 Å
O ×1 at 0.6995 0.0039 0.6130; neighbours 2 Al at 1.75–1.89 Å, 2 Ca at 2.26 Å
O ×1 at 0.2598 0.3606 0.6091; neighbours 2 Al at 1.77–1.83 Å, 2 Ca at 2.29–2.38 Å
O ×1 at 0.4360 0.7046 0.2021; neighbours 1 Si at 1.62 Å, 1 Al at 1.77 Å, 1 Ca at 2.63 Å
O ×1 at 0.4357 0.1702 0.1495; neighbours 1 Si at 1.64 Å, 1 Al at 1.78 Å, 1 Ca at 2.51 Å
O ×1 at 0.6467 0.4170 0.8152; neighbours 2 Al at 1.80 Å, 2 Ca at 2.46–2.56 Å
O ×1 at 0.4513 0.8317 0.8538; neighbours 2 Al at 1.77 Å, 1 Ca at 2.34 Å
O ×1 at 0.9223 0.2094 0.4002; neighbours 1 Al at 1.87 Å, 2 Ca at 2.28–2.36 Å
O ×1 at 0.0672 0.7942 0.6019; neighbours 1 Al at 1.87 Å, 2 Ca at 2.28–2.35 Å
O ×1 at 0.9631 0.7099 0.1381; neighbours 1 Si at 1.65 Å, 1 Al at 1.77 Å, 1 Ca at 2.37 Å
O ×1 at 0.0576 0.2412 0.8662; neighbours 2 Al at 1.76 Å, 1 Ca at 2.32 Å
Volume 253.2 Å³ per formula unit, formation energy -62.12 eV per formula unit

Ca2Al2SiO7
Space group P2_12_12_1 (No. 19), 48 atoms in the conventional cell
Cell: a = 5.762 Å, b = 7.659 Å, c = 13.731 Å
Ca ×4 at 0.8340 0.6385 0.1032; neighbours 7 O at 2.33–3.07 Å
Ca ×4 at 0.3819 0.4319 0.9710; neighbours 6 O at 2.25–2.64 Å
Al ×4 at 0.7963 0.9769 0.7660; neighbours 4 O at 1.74–1.81 Å
Al ×4 at 0.6143 0.3280 0.3746; neighbours 4 O at 1.73–1.87 Å
Si ×4 at 0.1189 0.8073 0.6440; neighbours 4 O at 1.61–1.66 Å
O ×4 at 0.2584 0.0305 0.0858; neighbours 1 Si at 1.64 Å, 1 Al at 1.80 Å, 2 Ca at 2.32–2.93 Å
O ×4 at 0.7118 0.1347 0.8545; neighbours 1 Si at 1.64 Å, 1 Al at 1.78 Å, 2 Ca at 2.64–3.07 Å
O ×4 at 0.6057 0.2628 0.0865; neighbours 1 Si at 1.61 Å, 2 Ca at 2.32–2.42 Å
O ×4 at 0.1810 0.5859 0.8457; neighbours 2 Al at 1.75–1.87 Å, 2 Ca at 2.39 Å
O ×4 at 0.4700 0.6989 0.0285; neighbours 1 Al at 1.73 Å, 3 Ca at 2.25–2.38 Å
O ×4 at 0.9149 0.3857 0.7444; neighbours 1 Si at 1.66 Å, 1 Al at 1.81 Å, 1 Ca at 2.42 Å
O ×4 at 0.6672 0.7864 0.8085; neighbours 2 Al at 1.74–1.78 Å, 1 Ca at 2.34 Å
Volume 151.5 Å³ per formula unit, formation energy -39.29 eV per formula unit

CaAl2Si16O38
Space group P-1 (No. 2), 114 atoms in the conventional cell
Cell: a = 13.260 Å, b = 13.313 Å, c = 14.446 Å, α = 90.01 °, β = 90.00 °, γ = 119.87 °
Ca ×2 at 0.9874 0.9747 0.7499; neighbours 8 O at 2.52–2.84 Å
Al ×2 at 0.9014 0.3357 0.2500; neighbours 4 O at 1.71–1.75 Å
Al ×2 at 0.4343 0.3358 0.2500; neighbours 4 O at 1.71–1.75 Å
Si ×2 at 0.9984 0.2185 0.6117; neighbours 4 O at 1.58–1.66 Å
Si ×2 at 0.2314 0.0000 0.6102; neighbours 4 O at 1.58–1.65 Å
Si ×2 at 0.7740 0.7766 0.6091; neighbours 4 O at 1.55–1.67 Å
Si ×2 at 0.0026 0.7766 0.6091; neighbours 4 O at 1.55–1.67 Å
Si ×2 at 0.2201 0.2185 0.6117; neighbours 4 O at 1.58–1.66 Å
Si ×2 at 0.7686 0.0000 0.6101; neighbours 4 O at 1.58–1.65 Å
Si ×2 at 0.0017 0.7816 0.1119; neighbours 4 O at 1.58–1.66 Å
Si ×2 at 0.7692 0.0003 0.1101; neighbours 4 O at 1.58–1.65 Å
Si ×2 at 0.2262 0.2238 0.1088; neighbours 4 O at 1.55–1.67 Å
Si ×2 at 0.9976 0.2238 0.1088; neighbours 4 O at 1.55–1.67 Å
Si ×2 at 0.7799 0.7816 0.1119; neighbours 4 O at 1.58–1.66 Å
Si ×2 at 0.2311 0.0003 0.1102; neighbours 4 O at 1.58–1.65 Å
Si ×2 at 0.4335 0.1001 0.2499; neighbours 4 O at 1.57–1.64 Å
Si ×2 at 0.6737 0.5764 0.2501; neighbours 4 O at 1.56–1.63 Å
Si ×2 at 0.9027 0.5764 0.2501; neighbours 4 O at 1.56–1.63 Å
Si ×2 at 0.6666 0.1001 0.2499; neighbours 4 O at 1.57–1.64 Å
O ×2 at 0.6448 0.2894 0.3944
O ×2 at 0.3554 0.7098 0.8942
O ×2 at 0.0024 0.2296 0.5018; neighbours 2 Si at 1.59 Å
O ×2 at 0.2450 0.0001 0.5000; neighbours 2 Si at 1.60 Å
O ×2 at 0.7729 0.7705 0.4982; neighbours 2 Si at 1.59 Å
O ×2 at 0.9978 0.7703 0.0021; neighbours 2 Si at 1.59 Å
O ×2 at 0.7556 1.0000 1.0000; neighbours 2 Si at 1.60 Å
O ×2 at 0.2274 0.2296 0.9979; neighbours 2 Si at 1.59 Å
O ×2 at 0.9067 0.0860 0.1386; neighbours 2 Si at 1.65–1.67 Å, 1 Ca at 2.52 Å
O ×2 at 0.1793 0.0860 0.1386; neighbours 2 Si at 1.65–1.67 Å, 1 Ca at 2.52 Å
O ×2 at 0.9185 0.8370 0.1427; neighbours 2 Si at 1.66 Å, 1 Ca at 2.67 Å
O ×2 at 0.0940 0.9144 0.6387; neighbours 2 Si at 1.65–1.67 Å, 1 Ca at 2.52 Å
O ×2 at 0.8204 0.9144 0.6387; neighbours 2 Si at 1.65–1.67 Å, 1 Ca at 2.52 Å
O ×2 at 0.0814 0.1628 0.6425; neighbours 2 Si at 1.66 Å, 1 Ca at 2.67 Å
O ×2 at 0.5324 0.0647 0.2497; neighbours 2 Si at 1.60 Å
O ×2 at 0.5450 0.4761 0.2501; neighbours 1 Si at 1.56 Å, 1 Al at 1.71 Å
O ×2 at 0.9312 0.4761 0.2501; neighbours 1 Si at 1.56 Å, 1 Al at 1.71 Å
O ×2 at 0.9624 0.3083 0.1530; neighbours 1 Si at 1.55 Å, 1 Al at 1.74 Å
O ×2 at 0.3510 0.0379 0.1596; neighbours 2 Si at 1.58–1.64 Å
O ×2 at 0.7018 0.6605 0.1600; neighbours 2 Si at 1.58–1.63 Å
O ×2 at 0.9587 0.6605 0.1600; neighbours 2 Si at 1.58–1.63 Å
O ×2 at 0.3459 0.3082 0.1530; neighbours 1 Si at 1.55 Å, 1 Al at 1.74 Å
O ×2 at 0.6869 0.0379 0.1596; neighbours 2 Si at 1.58–1.64 Å
O ×2 at 0.0372 0.6918 0.6533; neighbours 1 Si at 1.55 Å, 1 Al at 1.75 Å
O ×2 at 0.6489 0.9627 0.6598; neighbours 2 Si at 1.58–1.64 Å
O ×2 at 0.2980 0.3397 0.6597; neighbours 2 Si at 1.58–1.63 Å
O ×2 at 0.0417 0.3397 0.6597; neighbours 2 Si at 1.58–1.63 Å
O ×2 at 0.6546 0.6918 0.6533; neighbours 1 Si at 1.55 Å, 1 Al at 1.75 Å
O ×2 at 0.3138 0.9627 0.6598; neighbours 2 Si at 1.58–1.64 Å
O ×2 at 0.7540 0.2345 0.2501; neighbours 1 Si at 1.57 Å, 1 Al at 1.74 Å
O ×2 at 0.4805 0.2344 0.2502; neighbours 1 Si at 1.57 Å, 1 Al at 1.74 Å
O ×2 at 0.7656 0.5311 0.2500; neighbours 2 Si at 1.61 Å
O ×2 at 0.8696 0.1244 0.8543; neighbours 2 Si at 1.61 Å
O ×2 at 0.2548 0.1244 0.8543; neighbours 2 Si at 1.61 Å
O ×2 at 0.8821 0.7641 0.8520; neighbours 2 Si at 1.62 Å, 1 Ca at 2.84 Å
O ×2 at 0.1304 0.8752 0.3546; neighbours 2 Si at 1.61 Å
O ×2 at 0.7447 0.8751 0.3546; neighbours 2 Si at 1.61 Å
O ×2 at 0.1173 0.2345 0.3515; neighbours 2 Si at 1.62 Å, 1 Ca at 2.82 Å
Volume 1105.7 Å³ per formula unit, formation energy -169.45 eV per formula unit

CaAl2Si4O14
Space group C2/c (No. 15), 168 atoms in the conventional cell
Cell: a = 19.341 Å, b = 13.478 Å, c = 13.495 Å, β = 134.17 °
Ca ×8 at 0.7678 0.5145 0.9119; neighbours 7 O at 2.32–2.78 Å
Al ×8 at 0.4171 0.8418 0.0312; neighbours 4 O at 1.70–1.79 Å
Al ×8 at 0.5944 0.6627 0.7227; neighbours 4 O at 1.70–1.78 Å
Si ×8 at 0.1745 0.6178 0.2603; neighbours 4 O at 1.58–1.64 Å
Si ×8 at 0.3644 0.0920 0.6986; neighbours 4 O at 1.57–1.65 Å
Si ×8 at 0.8349 0.8765 0.4131; neighbours 4 O at 1.58–1.63 Å
Si ×8 at 0.6263 0.4115 0.4702; neighbours 4 O at 1.57–1.63 Å
O ×8 at 0.6003 0.7177 0.5023; neighbours 1 Si at 1.58 Å, 1 Al at 1.70 Å
O ×8 at 0.6393 0.3714 0.7801; neighbours 1 Ca at 2.63 Å
O ×8 at 0.6610 0.5944 0.6996; neighbours 1 Si at 1.62 Å, 1 Al at 1.78 Å, 1 Ca at 2.32 Å
O ×8 at 0.1551 0.5285 0.3212; neighbours 2 Si at 1.64 Å, 1 Ca at 2.78 Å
O ×8 at 0.8868 0.6542 0.9720; neighbours 1 Ca at 2.63 Å
O ×8 at 0.6483 0.1156 0.9307; neighbours 1 Si at 1.61 Å, 1 Al at 1.76 Å, 1 Ca at 2.33 Å
O ×8 at 0.9653 0.6211 0.8442; neighbours 1 Si at 1.57 Å, 1 Al at 1.71 Å
O ×8 at 0.0252 0.8660 0.3965; neighbours 1 Si at 1.57 Å, 1 Al at 1.70 Å
O ×8 at 0.8437 0.8901 0.1140; neighbours 1 Si at 1.62 Å, 1 Al at 1.77 Å, 1 Ca at 2.32 Å
O ×8 at 0.8710 0.9680 0.5173; neighbours 2 Si at 1.62 Å
O ×8 at 0.7214 0.8563 0.3241; neighbours 2 Si at 1.62 Å
O ×8 at 0.3837 0.7876 0.7627; neighbours 1 Si at 1.58 Å, 1 Al at 1.71 Å
O ×8 at 0.2908 0.6349 0.3752; neighbours 2 Si at 1.63 Å
O ×8 at 0.3548 0.9164 0.8804; neighbours 1 Si at 1.62 Å, 1 Al at 1.79 Å, 1 Ca at 2.40 Å
Volume 315.4 Å³ per formula unit, formation energy -57.60 eV per formula unit